# Reaction energies between solids at 0 K (calculated, machine-learned potential)

2 NaF + Ag2O -> Na2O + 2 AgF   365 ± 11 kJ/mol
3 Na2Se + Sc2O3 -> 3 Na2O + Sc2Se3   832 ± 40 kJ/mol
Li2Se + 2 KBr -> 2 LiBr + K2Se   135 ± 20 kJ/mol

Na2Se + Rb2S → Na2S + Rb2Se   -0.16 ± 0.18 eV
CaF2 + ZnBr2 → CaBr2 + ZnF2   1.13 ± 0.04 eV

3 BeCl2 + 2 NdN = Be3N2 + 2 NdCl3   -564 ± 40 kJ/mol
3 Ag2O + Lu2S3 = 3 Ag2S + Lu2O3   -774 ± 30 kJ/mol
2 LaN + Gd2Te3 = La2Te3 + 2 GdN   -222 ± 30 kJ/mol